Relaxed crystal structures (computed, machine-learned potential, ±0.07 eV/atom)

Tm3In
Space group Pm-3m (No. 221), 4 atoms in the conventional cell
Cell: a = 4.735 Å
Tm ×3 at 0.5000 0.0000 0.0000; neighbours 4 In at 3.35 Å, 14 Tm at 3.35–4.73 Å
In ×1 at 0.5000 0.5000 0.5000; neighbours 12 Tm at 3.35 Å
Volume 106.1 Å³ per formula unit, formation energy -0.340 eV/atom
Same arrangement of atoms: Zr3Al, Tb3Au, Er3Ga, Ce3Ho

Tm3In
Space group P6_3/mmc (No. 194), 8 atoms in the conventional cell
Cell: a = 6.722 Å, c = 5.442 Å
Tm ×6 at 0.1694 0.3389 0.2500; neighbours 12 Tm at 3.31–4.71 Å, 4 In at 3.32–3.36 Å
In ×2 at 0.3333 0.6667 0.7500; neighbours 12 Tm at 3.32–3.36 Å
Volume 106.5 Å³ per formula unit, formation energy -0.340 eV/atom
Same arrangement of atoms: Nd3Sc, Lu3Ga, BeTi3, Lu3Sn

U3In
Space group Pm-3m (No. 221), 4 atoms in the conventional cell
Cell: a = 4.512 Å
U ×3 at 0.5000 0.0000 0.0000; neighbours 14 U at 3.19–4.51 Å, 4 In at 3.19 Å
In ×1 at 0.5000 0.5000 0.5000; neighbours 12 U at 3.19 Å
Volume 91.9 Å³ per formula unit, formation energy 0.081 eV/atom
Same arrangement of atoms: Ce3In, Dy3Ga, Tm3Pb, Ac3Au

VIn3
Space group P-3m1 (No. 164), 8 atoms in the conventional cell
Cell: a = 5.944 Å, c = 5.381 Å
V ×2 at 0.3333 0.6667 0.6863; neighbours 12 In at 2.95–3.42 Å
In ×6 at 0.1682 0.3364 0.2379; neighbours 8 In at 2.94–3.31 Å, 4 V at 2.95–3.42 Å
Volume 82.3 Å³ per formula unit, formation energy 0.174 eV/atom